# Solid-state reactions, energies at 0 K (calculated)

2 GaCl3 + CuCl2 → CuGa2Cl8
Formation energies (eV): GaCl3 -5.41; CuCl2 -2.26; CuGa2Cl8 -13.26.
ΔE = 1×(-13.26) − 2×(-5.41) − 1×(-2.26) = -0.18 ± 0.08 eV

Sb2S3 + 3 K2S → 2 K3SbS3
Formation energies (eV): Sb2S3 -1.53; K2S -3.76; K3SbS3 -8.07.
ΔE = 2×(-8.07) − 1×(-1.53) − 3×(-3.76) = -3.33 ± 0.3 eV

* * *

MoO3 + Gd2O3 -> Gd2MoO6
Formation energies (eV): MoO3 −7.80; Gd2O3 −19.06; Gd2MoO6 −28.33.
ΔE = 1×(−28.33) − 1×(−7.80) − 1×(−19.06) = −1.47 ± 0.15 eV

7 Na2O + 2 CdO -> Na14Cd2O9
Formation energies (eV): Na2O −4.2905; CdO −2.6617; Na14Cd2O9 −35.8858.
ΔE = 1×(−35.8858) − 7×(−4.2905) − 2×(−2.6617) ≈ −0.53 ± 0.4 eV

2 Nb2O5 + Li2O -> Li2Nb4O11
Formation energies (eV): Nb2O5 −19.89; Li2O −6.23; Li2Nb4O11 −47.26.
ΔE = 1×(−47.26) − 2×(−19.89) − 1×(−6.23) = −1.25 ± 0.3 eV

2 BaCl2 + HoCl3 -> Ba2HoCl7
Formation energies (eV): BaCl2 −8.966; HoCl3 −10.027; Ba2HoCl7 −28.691.
ΔE = 1×(−28.691) − 2×(−8.966) − 1×(−10.027) ≈ −0.73 ± 0.07 eV

3 HfS2 + 4 BaS -> Ba4Hf3S10
Formation energies (eV): HfS2 −5.339; BaS −4.907; Ba4Hf3S10 −36.817.
ΔE = 1×(−36.817) − 3×(−5.339) − 4×(−4.907) ≈ −1.17 ± 0.4 eV

AlCl3 + SeCl4 -> AlSeCl7
Formation energies (eV): AlCl3 −7.37; SeCl4 −2.01; AlSeCl7 −9.60.
ΔE = 1×(−9.60) − 1×(−7.37) − 1×(−2.01) = −0.22 ± 0.3 eV

Nb2O5 + 3 CuO -> Cu3Nb2O8
Formation energies (eV): Nb2O5 −19.887; CuO −1.609; Cu3Nb2O8 −24.753.
ΔE = 1×(−24.753) − 1×(−19.887) − 3×(−1.609) ≈ −0.04 ± 0.2 eV

3 Ga2Se3 + 5 Cs2Se -> 2 Cs5Ga3Se7
Formation energies (eV): Ga2Se3 −3.712; Cs2Se −3.876; Cs5Ga3Se7 −18.736.
ΔE = 2×(−18.736) − 3×(−3.712) − 5×(−3.876) ≈ −6.96 ± 0.9 eV

2 PbO + TeO3 -> Pb2TeO5
Formation energies (eV): PbO −2.253; TeO3 −3.973; Pb2TeO5 −9.759.
ΔE = 1×(−9.759) − 2×(−2.253) − 1×(−3.973) ≈ −1.28 ± 0.2 eV

2 Fe2O3 + Na2O -> Na2Fe4O7
Formation energies (eV): Fe2O3 −8.605; Na2O −4.291; Na2Fe4O7 −22.159.
ΔE = 1×(−22.159) − 2×(−8.605) − 1×(−4.291) ≈ −0.66 ± 0.2 eV

* * *

K2Se + 2 Ag2Se = K2Ag4Se3   -19 ± 6 kcal/mol
GeS2 + 4 HgS = Hg4GeS6   2 ± 6 kcal/mol
In2Se3 + 3 Bi2Se3 = 2 InBi3Se6   5 ± 14 kcal/mol
BaO + Pr2O3 = BaPr2O4   -4 ± 3 kcal/mol
3 CsI + 2 SbI3 = Cs3Sb2I9   -17 ± 2 kcal/mol
In2S3 + CoS = CoIn2S4   1 ± 4 kcal/mol
Li2O + MnO = Li2MnO2   1 ± 1.9 kcal/mol
P2O5 + 2 Li2O = Li4P2O7   -148 ± 5 kcal/mol